# Crystal structures (calculated, ±0.07 eV per atom)

### LiAc2Ru
Space group Fm-3m (No. 225), 16 atoms in the conventional cell
Cell: a = 7.519 Å
Li ×4 at 0.0000 0.5000 0.0000; neighbours 8 Ac at 3.26 Å
Ac ×8 at 0.7500 0.2500 0.2500; neighbours 4 Ru at 3.26 Å, 4 Li at 3.26 Å, 18 Ac at 3.76–5.32 Å
Ru ×4 at 0.0000 0.0000 0.0000; neighbours 8 Ac at 3.26 Å
Volume 106.3 Å³ per formula unit, formation energy 0.14 eV per formula unit
Same arrangement of atoms: Ac2IrAu

### Ba2AuAs
Space group Fm-3m (No. 225), 16 atoms in the conventional cell
Cell: a = 7.894 Å
Ba ×8 at 0.2500 0.2500 0.7500; neighbours 4 As at 3.42 Å, 4 Au at 3.42 Å, 6 Ba at 3.95 Å
As ×4 at 0.5000 0.5000 0.5000; neighbours 8 Ba at 3.42 Å
Au ×4 at 0.0000 0.0000 0.0000; neighbours 8 Ba at 3.42 Å
Volume 123.0 Å³ per formula unit, formation energy -4.17 eV per formula unit
Same arrangement of atoms: Pr2HgPb, MgAc2Tl, MgSc2Ga, Sr2ZnPb

### Li2Co3O6
Space group Cc (No. 9), 44 atoms in the conventional cell
Cell: a = 8.344 Å, b = 4.816 Å, c = 9.947 Å, β = 106.49 °
Li ×4 at 0.9960 0.5845 0.2431; neighbours 6 O at 2.04–2.16 Å
Li ×4 at 0.3317 0.4124 0.7431; neighbours 6 O at 2.05–2.17 Å
Co ×4 at 0.5842 0.9145 0.0022; neighbours 6 O at 1.87–1.90 Å
Co ×4 at 0.9185 0.9176 0.0022; neighbours 6 O at 1.87–1.90 Å
Co ×4 at 0.2471 0.9175 0.9940; neighbours 6 O at 1.88–1.90 Å
O ×4 at 0.7880 0.7472 0.1038; neighbours 3 Co at 1.87–1.90 Å, 2 Li at 2.04–2.11 Å
O ×4 at 0.7149 0.9243 0.3958; neighbours 3 Co at 1.89 Å, 2 Li at 2.16 Å
O ×4 at 0.9460 0.7442 0.6037; neighbours 3 Co at 1.88–1.90 Å, 2 Li at 2.06 Å
O ×4 at 0.6214 0.2470 0.1039; neighbours 3 Co at 1.87–1.90 Å, 2 Li at 2.05–2.11 Å
O ×4 at 0.0439 0.9132 0.3938; neighbours 3 Co at 1.89 Å, 2 Li at 2.14 Å
O ×4 at 0.8854 0.4131 0.3960; neighbours 3 Co at 1.89 Å, 2 Li at 2.14 Å
Volume 95.8 Å³ per formula unit, formation energy -16.99 eV per formula unit


# Crystal structures (±5 kJ/mol per atom)

### MgSn
Space group C2/m (No. 12), 8 atoms in the conventional cell
Cell: a = 11.730 Å, b = 3.384 Å, c = 4.986 Å, β = 108.68 °
Mg ×4 at 0.3685 0.0000 0.2304
Sn ×4 at 0.1141 0.0000 0.2552
Volume 46.9 Å³ per formula unit, formation energy -26 kJ/mol

---

### Cu2ZrO12F8
Space group P1 (No. 1), 46 atoms in the conventional cell
Cell: a = 9.582 Å, b = 9.724 Å, c = 10.297 Å, α = 108.61 °, β = 117.70 °, γ = 90.03 °
Zr ×1 at 0.9356 0.2503 0.9997
Zr ×1 at 0.0644 0.7504 0.9997
Cu ×1 at 0.3268 0.0341 0.1845
Cu ×1 at 0.1426 0.4669 0.8154
Cu ×1 at 0.6731 0.9667 0.8156
Cu ×1 at 0.8579 0.5339 0.1844
O ×1 at 0.4425 0.1660 0.3727
O ×1 at 0.0706 0.3351 0.6273
O ×1 at 0.5570 0.8349 0.6275
O ×1 at 0.9304 0.6658 0.3725
O ×1 at 0.4647 0.1445 0.1676
O ×1 at 0.2972 0.3564 0.8329
O ×1 at 0.5356 0.8564 0.8329
O ×1 at 0.7031 0.6441 0.1676
O ×1 at 0.7447 0.4085 0.4268
O ×1 at 0.3169 0.0912 0.5732
O ×1 at 0.2569 0.5905 0.5728
O ×1 at 0.6820 0.9084 0.4264
O ×1 at 0.1204 0.0641 0.7672
O ×1 at 0.3531 0.4352 0.2304
O ×1 at 0.8768 0.9348 0.2302
O ×1 at 0.6470 0.5651 0.7690
O ×1 at 0.4523 0.1518 0.6723
O ×1 at 0.7812 0.3483 0.3279
O ×1 at 0.5466 0.8484 0.3271
O ×1 at 0.2205 0.6513 0.6717
O ×1 at 0.3958 0.5467 0.3440
O ×1 at 0.0496 0.9488 0.6591
O ×1 at 0.6057 0.4528 0.6566
O ×1 at 0.9482 0.0436 0.3471
F ×1 at 0.0174 0.4143 0.2164
F ×1 at 0.8001 0.0864 0.7830
F ×1 at 0.9832 0.5867 0.7829
F ×1 at 0.1992 0.9144 0.2165
F ×1 at 0.7843 0.1170 0.0200
F ×1 at 0.7641 0.3836 0.9800
F ×1 at 0.2162 0.8839 0.9800
F ×1 at 0.2359 0.6171 0.0199
F ×1 at 0.0202 0.3486 0.9081
F ×1 at 0.1117 0.1520 0.0907
F ×1 at 0.9794 0.6520 0.0908
F ×1 at 0.8883 0.8486 0.9083
F ×1 at 0.4142 0.4485 0.8358
F ×1 at 0.5785 0.0522 0.1649
F ×1 at 0.5868 0.5516 0.1652
F ×1 at 0.4215 0.9486 0.8355
Volume 396.2 Å³ per formula unit, formation energy -2020 kJ/mol

---

### Li3Ni2P3O12
Space group P-1 (No. 2), 40 atoms in the conventional cell
Cell: a = 8.037 Å, b = 8.131 Å, c = 8.567 Å, α = 62.66 °, β = 62.63 °, γ = 62.80 °
Li ×2 at 0.2628 0.6725 0.1576
Li ×2 at 0.3343 0.0690 0.8528
Li ×2 at 0.0822 0.7295 0.8609
Ni ×2 at 0.8576 0.8509 0.4293
Ni ×2 at 0.3448 0.3527 0.9543
P ×2 at 0.9527 0.5426 0.2563
P ×2 at 0.2450 0.9730 0.2551
P ×2 at 0.4694 0.7411 0.7495
O ×2 at 0.1521 0.5467 0.0983
O ×2 at 0.5434 0.1538 0.7998
O ×2 at 0.2614 0.8685 0.7473
O ×2 at 0.0246 0.6090 0.5654
O ×2 at 0.4986 0.4762 0.2014
O ×2 at 0.8615 0.7537 0.2654
O ×2 at 0.2052 0.1712 0.0923
O ×2 at 0.1821 0.0044 0.4358
O ×2 at 0.1828 0.4916 0.8010
O ×2 at 0.4793 0.7786 0.9099
O ×2 at 0.8919 0.1169 0.7396
O ×2 at 0.6187 0.8050 0.5666
Volume 209.8 Å³ per formula unit, formation energy -4121 kJ/mol